Relaxed crystal structures (calculated, ±0.05 eV per atom)

Ba4TiN4
Space group P-1 (No. 2), 18 atoms in the conventional cell
Cell: a = 6.678 Å, b = 6.803 Å, c = 9.475 Å, α = 72.93 °, β = 80.04 °, γ = 66.49 °
Ba ×2 at 0.7724 0.5735 0.1535; neighbours 6 N at 2.63–3.55 Å
Ba ×2 at 0.7412 0.2288 0.9548; neighbours 5 N at 2.65–3.56 Å
Ba ×2 at 0.7106 0.5108 0.5607; neighbours 5 N at 2.64–2.85 Å
Ba ×2 at 0.2066 0.9705 0.6235; neighbours 6 N at 2.76–3.29 Å
Ti ×2 at 0.7325 0.8422 0.7579; neighbours 4 N at 1.95–1.97 Å
N ×2 at 0.9590 0.6916 0.6218; neighbours 1 Ti at 1.97 Å, 5 Ba at 2.64–2.98 Å
N ×2 at 0.9077 0.8139 0.9151; neighbours 1 Ti at 1.97 Å, 5 Ba at 2.63–3.29 Å
N ×2 at 0.5382 0.6764 0.8175; neighbours 1 Ti at 1.95 Å, 6 Ba at 2.65–3.55 Å
N ×2 at 0.4246 0.8529 0.3537; neighbours 1 Ti at 1.97 Å, 6 Ba at 2.82–3.56 Å
Volume 188.3 Å³ per formula unit, formation energy -8.26 eV per formula unit

Ba5Ti2N6
Space group P-1 (No. 2), 26 atoms in the conventional cell
Cell: a = 6.500 Å, b = 9.423 Å, c = 9.770 Å, α = 106.45 °, β = 101.75 °, γ = 108.90 °
Ba ×2 at 0.5765 0.4096 0.1229; neighbours 6 N at 2.72–3.36 Å
Ba ×2 at 0.1554 0.8603 0.4449; neighbours 8 N at 2.75–3.59 Å
Ba ×2 at 0.2085 0.4469 0.3989; neighbours 6 N at 2.72–3.20 Å
Ba ×2 at 0.0411 0.7258 0.0452; neighbours 6 N at 2.61–3.64 Å
Ba ×2 at 0.8080 0.0178 0.1437; neighbours 5 N at 2.66–3.01 Å
Ti ×2 at 0.4673 0.2431 0.7076; neighbours 4 N at 1.90–1.98 Å
Ti ×2 at 0.4425 0.1528 0.3068; neighbours 4 N at 1.87–2.00 Å
N ×2 at 0.2540 0.6966 0.6644; neighbours 1 Ti at 1.93 Å, 5 Ba at 2.72–3.06 Å
N ×2 at 0.7578 0.8385 0.8551; neighbours 1 Ti at 1.87 Å, 6 Ba at 2.70–3.64 Å
N ×2 at 0.2608 0.5659 0.1773; neighbours 1 Ti at 1.90 Å, 6 Ba at 2.74–3.59 Å
N ×2 at 0.7663 0.7522 0.2021; neighbours 1 Ti at 1.91 Å, 5 Ba at 2.61–3.09 Å
N ×2 at 0.4573 0.9372 0.2733; neighbours 2 Ti at 1.96–2.00 Å, 4 Ba at 2.79–2.94 Å
N ×2 at 0.3615 0.2155 0.4936; neighbours 2 Ti at 1.98 Å, 5 Ba at 2.96–3.42 Å
Volume 256.7 Å³ per formula unit, formation energy -14.44 eV per formula unit